Relaxed crystal structure (calculated, from a machine-learned potential, ±5 kJ/mol per atom)

### MnPt6Cu
Space group Fm-3m (No. 225), 32 atoms in the conventional cell
Cell: a = 7.724 Å
Mn ×4 at 0.0000 0.5000 0.5000
Cu ×4 at 0.0000 0.0000 0.5000
Pt ×24 at 0.5000 0.7500 0.7500
Volume 115.2 Å³ per formula unit, formation energy -205 kJ/mol